Relaxed crystal structure (calculated, machine-learned potential, ±0.007 eV/atom)

Ge
Space group P6_3/mmc (No. 194), 8 atoms in the conventional cell
Cell: a = 3.984 Å, c = 13.089 Å
Ge ×4 at 0.0000 0.0000 0.4068; neighbours 4 Ge at 2.44 Å
Ge ×4 at 0.3333 0.6667 0.3441; neighbours 4 Ge at 2.44–2.46 Å
Volume 22.5 Å³ per formula unit, formation energy 0.007 eV/atom
Same arrangement of atoms: C